# Crystal structures (computed, from a machine-learned potential, ±1.2 kcal/mol per atom)

TcN2
Space group R3m (No. 160), 9 atoms in the conventional cell
Cell: a = 3.282 Å, c = 9.682 Å
Tc ×3 at 0.6667 0.3333 0.3024; neighbours 7 N at 1.92–2.24 Å
N ×3 at 0.0000 0.0000 0.2723; neighbours 3 Tc at 1.92 Å
N ×3 at 0.6667 0.3333 0.0920; neighbours 4 Tc at 2.04–2.24 Å
Volume 30.1 Å³ per formula unit, formation energy 59 kcal/mol

---

CuO
Space group I4/mmm (No. 139), 4 atoms in the conventional cell
Cell: a = 2.764 Å, c = 5.239 Å
Cu ×2 at 0.5000 0.5000 0.5000; neighbours 4 O at 1.95 Å
O ×2 at 0.5000 0.5000 0.0000; neighbours 4 Cu at 1.95 Å
Volume 20.0 Å³ per formula unit, formation energy -33 kcal/mol

---

AgCr2S4
Space group P2/m (No. 10), 7 atoms in the conventional cell
Cell: a = 5.865 Å, b = 3.444 Å, c = 6.259 Å, β = 92.65 °
Cr ×1 at 0.0000 0.5000 0.0000; neighbours 6 S at 2.37 Å
Cr ×1 at 0.5000 0.0000 0.0000; neighbours 6 S at 2.40 Å
Ag ×1 at 0.5000 0.0000 0.5000; neighbours 6 S at 2.58–2.72 Å
S ×2 at 0.8294 0.0000 0.7877; neighbours 3 Cr at 2.37–2.40 Å, 1 Ag at 2.58 Å
S ×2 at 0.3222 0.5000 0.7846; neighbours 3 Cr at 2.37–2.40 Å, 2 Ag at 2.72 Å
Volume 126.3 Å³ per formula unit, formation energy -100 kcal/mol

---

Ca5La7Mn7Ru5O36
Space group P1 (No. 1), 60 atoms in the conventional cell
Cell: a = 5.447 Å, b = 5.575 Å, c = 23.153 Å, α = 89.79 °, β = 89.74 °, γ = 89.49 °
Ca ×1 at 0.0090 0.9458 0.9135; neighbours 8 O at 2.31–2.74 Å
Ca ×1 at 0.4849 0.4418 0.9135; neighbours 8 O at 2.32–2.76 Å
Ca ×1 at 0.5150 0.5576 0.7520; neighbours 8 O at 2.32–2.74 Å
Ca ×1 at 0.9904 0.0530 0.7517; neighbours 8 O at 2.32–2.71 Å
Ca ×1 at 0.9933 0.0468 0.4214; neighbours 9 O at 2.34–3.15 Å
La ×1 at 0.0063 0.9625 0.5846; neighbours 12 O at 2.40–3.38 Å
La ×1 at 0.0059 0.9593 0.2501; neighbours 12 O at 2.39–3.34 Å
La ×1 at 0.4909 0.4582 0.5854; neighbours 11 O at 2.39–3.32 Å
La ×1 at 0.4902 0.4552 0.2482; neighbours 11 O at 2.40–3.29 Å
La ×1 at 0.5105 0.5467 0.4200; neighbours 11 O at 2.40–3.27 Å
La ×1 at 0.5096 0.5410 0.0804; neighbours 11 O at 2.38–3.32 Å
La ×1 at 0.9939 0.0372 0.0799; neighbours 12 O at 2.40–3.36 Å
Mn ×1 at 0.9999 0.4984 0.1649; neighbours 6 O at 1.91–2.08 Å
Mn ×1 at 0.5010 0.0033 0.5007; neighbours 6 O at 1.89–2.09 Å
Mn ×1 at 0.4999 0.9976 0.1649; neighbours 6 O at 1.88–2.08 Å
Mn ×1 at 0.4969 0.9976 0.9938; neighbours 6 O at 1.90–2.10 Å
Mn ×1 at 0.5028 0.0011 0.6718; neighbours 6 O at 1.90–2.09 Å
Mn ×1 at 0.5009 0.0011 0.3359; neighbours 6 O at 1.90–2.09 Å
Mn ×1 at 0.0001 0.5011 0.5009; neighbours 6 O at 1.91–2.07 Å
Ru ×1 at 0.9990 0.4971 0.9946; neighbours 6 O at 1.94–2.05 Å
Ru ×1 at 0.9997 0.4994 0.8329; neighbours 6 O at 1.95–2.04 Å
Ru ×1 at 0.0001 0.5003 0.3351; neighbours 6 O at 1.93–2.04 Å
Ru ×1 at 0.4999 0.9997 0.8329; neighbours 6 O at 1.98–2.02 Å
Ru ×1 at 0.0012 0.5020 0.6713; neighbours 6 O at 1.94–2.04 Å
O ×1 at 0.0978 0.4721 0.7520; neighbours 2 Ru at 1.95 Å, 2 Ca at 2.33–2.41 Å
O ×1 at 0.0769 0.4726 0.4185; neighbours 1 Mn at 1.96 Å, 1 Ru at 1.98 Å, 2 La at 2.40–3.11 Å, 1 Ca at 2.42 Å
O ×1 at 0.0755 0.4835 0.0812; neighbours 1 Mn at 1.98 Å, 1 Ru at 2.05 Å, 4 La at 2.39–3.11 Å
O ×1 at 0.2018 0.2032 0.8488; neighbours 2 Ru at 2.01 Å, 3 Ca at 2.32–2.67 Å
O ×1 at 0.2292 0.2093 0.5151; neighbours 2 Mn at 1.89–2.07 Å, 3 La at 2.44–3.27 Å, 1 Ca at 2.69 Å
O ×1 at 0.2270 0.2022 0.1780; neighbours 2 Mn at 1.89–2.08 Å, 4 La at 2.46–3.32 Å
O ×1 at 0.2137 0.2129 0.6540; neighbours 1 Mn at 2.00 Å, 1 Ru at 2.02 Å, 2 La at 2.42–2.58 Å, 1 Ca at 2.71 Å
O ×1 at 0.2010 0.1912 0.9826; neighbours 1 Mn at 1.95 Å, 1 Ru at 2.04 Å, 2 Ca at 2.36–2.63 Å, 1 La at 2.66 Å
O ×1 at 0.2156 0.2108 0.3176; neighbours 1 Mn at 1.98 Å, 1 Ru at 2.03 Å, 2 La at 2.40–2.58 Å, 1 Ca at 2.84 Å
O ×1 at 0.2920 0.6868 0.9844; neighbours 1 Ru at 1.94 Å, 1 Mn at 2.08 Å, 2 Ca at 2.37–2.67 Å, 2 La at 2.65–3.36 Å
O ×1 at 0.2798 0.7081 0.6536; neighbours 1 Ru at 1.95 Å, 1 Mn at 2.09 Å, 2 La at 2.39–2.60 Å, 1 Ca at 2.74 Å
O ×1 at 0.2862 0.7003 0.3199; neighbours 1 Ru at 1.95 Å, 1 Mn at 2.09 Å, 3 La at 2.41–2.76 Å
O ×1 at 0.2985 0.7049 0.8491; neighbours 2 Ru at 2.02–2.04 Å, 3 Ca at 2.32–2.66 Å
O ×1 at 0.2758 0.7064 0.5131; neighbours 2 Mn at 1.92–2.09 Å, 3 La at 2.46–2.65 Å
O ×1 at 0.2725 0.7050 0.1768; neighbours 2 Mn at 1.91–2.07 Å, 4 La at 2.46–3.27 Å
O ×1 at 0.4193 0.9897 0.4156; neighbours 2 Mn at 1.90–2.02 Å, 2 Ca at 2.34–3.15 Å, 2 La at 2.52–3.15 Å
O ×1 at 0.4081 0.9724 0.7507; neighbours 1 Mn at 1.90 Å, 1 Ru at 1.98 Å, 2 Ca at 2.32–2.38 Å
O ×1 at 0.4321 0.9896 0.0783; neighbours 2 Mn at 1.99–2.04 Å, 4 La at 2.40–3.11 Å
O ×1 at 0.5919 0.0276 0.9153; neighbours 1 Mn at 1.90 Å, 1 Ru at 1.98 Å, 2 Ca at 2.31–2.38 Å
O ×1 at 0.5679 0.0085 0.5882; neighbours 2 Mn at 1.97–2.06 Å, 4 La at 2.40–3.10 Å
O ×1 at 0.5688 0.0041 0.2522; neighbours 2 Mn at 1.97–2.06 Å, 4 La at 2.39–3.10 Å
O ×1 at 0.7009 0.2949 0.8169; neighbours 2 Ru at 2.02–2.03 Å, 3 Ca at 2.32–2.65 Å
O ×1 at 0.7237 0.2978 0.4911; neighbours 2 Mn at 1.91–2.06 Å, 3 La at 2.44–3.24 Å, 1 Ca at 2.58 Å
O ×1 at 0.7266 0.2918 0.1539; neighbours 2 Mn at 1.91–2.08 Å, 4 La at 2.49–3.27 Å
O ×1 at 0.7096 0.3098 0.6821; neighbours 1 Ru at 1.94 Å, 1 Mn at 2.08 Å, 2 Ca at 2.37–2.64 Å, 2 La at 2.67–3.38 Å
O ×1 at 0.7086 0.3082 0.3447; neighbours 1 Ru at 1.93 Å, 1 Mn at 2.07 Å, 3 La at 2.44–3.34 Å, 1 Ca at 2.76 Å
O ×1 at 0.7197 0.2914 0.0130; neighbours 1 Ru at 1.96 Å, 1 Mn at 2.10 Å, 2 La at 2.38–2.57 Å, 1 Ca at 2.76 Å
O ×1 at 0.7973 0.8045 0.6837; neighbours 1 Mn at 1.95 Å, 1 Ru at 2.03 Å, 2 Ca at 2.36–2.60 Å, 1 La at 2.71 Å
O ×1 at 0.7960 0.8025 0.3505; neighbours 1 Mn at 1.97 Å, 1 Ru at 2.04 Å, 1 Ca at 2.40 Å, 2 La at 2.65–2.73 Å
O ×1 at 0.7851 0.7864 0.0122; neighbours 1 Mn at 2.00 Å, 1 Ru at 2.02 Å, 2 La at 2.40–2.57 Å, 1 Ca at 2.74 Å
O ×1 at 0.7982 0.7966 0.8172; neighbours 2 Ru at 2.00 Å, 3 Ca at 2.33–2.65 Å
O ×1 at 0.7726 0.7933 0.1526; neighbours 2 Mn at 1.88–2.07 Å, 4 La at 2.48–3.29 Å
O ×1 at 0.7755 0.7988 0.4885; neighbours 2 Mn at 1.89–2.07 Å, 1 Ca at 2.39 Å, 3 La at 2.58–3.32 Å
O ×1 at 0.9014 0.5282 0.9139; neighbours 2 Ru at 1.95 Å, 2 Ca at 2.32–2.41 Å
O ×1 at 0.9259 0.5164 0.5853; neighbours 1 Mn at 1.99 Å, 1 Ru at 2.04 Å, 4 La at 2.39–3.11 Å
O ×1 at 0.9263 0.5146 0.2489; neighbours 1 Mn at 1.99 Å, 1 Ru at 2.04 Å, 4 La at 2.40–3.12 Å
Volume 703.0 Å³ per formula unit, formation energy -3556 kcal/mol

---

MgCu3Mn3O8
Space group P1 (No. 1), 15 atoms in the conventional cell
Cell: a = 5.815 Å, b = 5.824 Å, c = 6.078 Å, α = 89.56 °, β = 64.67 °, γ = 62.49 °
Mg ×1 at 0.7276 0.1244 0.3726; neighbours 6 O at 2.06–2.13 Å
Mn ×1 at 0.7310 0.6260 0.3727; neighbours 6 O at 1.85–1.94 Å
Mn ×1 at 0.2283 0.6273 0.3764; neighbours 6 O at 1.91–1.96 Å
Mn ×1 at 0.7947 0.5975 0.8602; neighbours 5 O at 2.13–2.25 Å
Cu ×1 at 0.2013 0.8818 0.8857; neighbours 2 O at 1.83 Å
Cu ×1 at 0.4193 0.3815 0.8646; neighbours 3 O at 1.86–2.33 Å
Cu ×1 at 0.2347 0.1276 0.3741; neighbours 6 O at 1.93–2.27 Å
O ×1 at 0.8036 0.8185 0.5687; neighbours 3 Mn at 1.93–2.18 Å, 1 Mg at 2.12 Å
O ×1 at 0.1593 0.4187 0.1946; neighbours 2 Cu at 1.86–1.99 Å, 2 Mn at 1.93 Å
O ×1 at 0.7383 0.3864 0.5947; neighbours 2 Cu at 1.89–2.26 Å, 2 Mn at 1.93–2.25 Å, 1 Mg at 2.08 Å
O ×1 at 0.2602 0.3707 0.5749; neighbours 2 Mn at 1.91–2.19 Å, 2 Cu at 1.97–2.33 Å, 1 Mg at 2.13 Å
O ×1 at 0.1820 0.9002 0.1943; neighbours 2 Cu at 1.83–1.93 Å, 1 Mn at 1.91 Å, 1 Mg at 2.06 Å
O ×1 at 0.7324 0.8506 0.1561; neighbours 2 Mn at 1.85–2.13 Å, 1 Mg at 2.06 Å, 1 Cu at 2.27 Å
O ×1 at 0.3047 0.8336 0.5529; neighbours 2 Cu at 1.83–2.00 Å, 2 Mn at 1.93 Å
O ×1 at 0.6595 0.4302 0.1824; neighbours 3 Mn at 1.92–2.18 Å, 1 Mg at 2.09 Å
Volume 160.3 Å³ per formula unit, formation energy -561 kcal/mol

---

Ca2AlH10ClO8
Space group Cc (No. 9), 88 atoms in the conventional cell
Cell: a = 9.804 Å, b = 5.738 Å, c = 16.066 Å, β = 103.26 °
Ca ×4 at 0.5987 0.2121 0.5376; neighbours 7 O at 2.34–2.45 Å
Ca ×4 at 0.9028 0.2103 0.4624; neighbours 7 O at 2.33–2.45 Å
Al ×4 at 0.7511 0.7108 0.5000; neighbours 6 O at 1.90 Å
H ×4 at 0.8989 0.4724 0.6200; neighbours 1 O at 0.96 Å
H ×4 at 0.8701 0.9850 0.6183; neighbours 1 O at 0.96 Å
H ×4 at 0.1220 0.1695 0.6201; neighbours 1 O at 0.96 Å
H ×4 at 0.5978 0.9474 0.3798; neighbours 1 O at 0.96 Å
H ×4 at 0.6366 0.4382 0.3797; neighbours 1 O at 0.96 Å
H ×4 at 0.3826 0.2387 0.3819; neighbours 1 O at 0.96 Å
H ×4 at 0.1096 0.5937 0.7222; neighbours 1 O at 0.97 Å
H ×4 at 0.7460 0.2366 0.7244; neighbours 1 O at 0.97 Å
H ×4 at 0.8831 0.0999 0.2761; neighbours 1 O at 0.97 Å
H ×4 at 0.7456 0.2359 0.2774; neighbours 1 O at 0.97 Å
Cl ×4 at 0.9978 0.2499 0.7500
O ×4 at 0.9002 0.5273 0.5636; neighbours 1 H at 0.96 Å, 1 Al at 1.90 Å, 2 Ca at 2.34–2.44 Å
O ×4 at 0.8044 0.9892 0.5639; neighbours 1 H at 0.96 Å, 1 Al at 1.91 Å, 2 Ca at 2.34–2.43 Å
O ×4 at 0.6196 0.6133 0.5635; neighbours 1 H at 0.96 Å, 1 Al at 1.90 Å, 2 Ca at 2.34–2.43 Å
O ×4 at 0.6012 0.8957 0.4370; neighbours 1 H at 0.96 Å, 1 Al at 1.90 Å, 2 Ca at 2.33–2.43 Å
O ×4 at 0.6979 0.4339 0.4358; neighbours 1 H at 0.96 Å, 1 Al at 1.90 Å, 2 Ca at 2.34–2.44 Å
O ×4 at 0.3822 0.3078 0.4363; neighbours 1 H at 0.96 Å, 1 Al at 1.90 Å, 2 Ca at 2.35–2.42 Å
O ×4 at 0.6492 0.2177 0.6943; neighbours 2 H at 0.97 Å, 1 Ca at 2.45 Å
O ×4 at 0.8435 0.2201 0.3057; neighbours 2 H at 0.97 Å, 1 Ca at 2.45 Å
Volume 219.9 Å³ per formula unit, formation energy -945 kcal/mol

---

Na2InTaSiP2O12
Space group Cc (No. 9), 228 atoms in the conventional cell
Cell: a = 15.254 Å, b = 8.856 Å, c = 22.093 Å, β = 90.63 °
Na ×4 at 0.8271 0.8185 0.7578; neighbours 8 O at 2.27–2.79 Å
Na ×4 at 0.1564 0.8007 0.4120; neighbours 8 O at 2.28–2.88 Å
Na ×4 at 0.8489 0.8422 0.0775; neighbours 8 O at 2.37–2.78 Å
Na ×4 at 0.0045 0.9791 0.5069; neighbours 6 O at 2.38–2.67 Å
Na ×4 at 0.8100 0.5058 0.1675; neighbours 5 O at 2.29–2.64 Å
Na ×4 at 0.1677 0.5413 0.8375; neighbours 6 O at 2.35–2.63 Å
Ta ×4 at 0.0017 0.9937 0.3546; neighbours 6 O at 1.92–2.07 Å
Ta ×4 at 0.8374 0.5019 0.0198; neighbours 6 O at 1.94–2.07 Å
Ta ×4 at 0.1670 0.4920 0.6869; neighbours 6 O at 1.90–2.10 Å
In ×4 at 0.0009 0.9920 0.6491; neighbours 6 O at 1.97–2.22 Å
In ×4 at 0.8301 0.5014 0.3129; neighbours 6 O at 2.04–2.15 Å
In ×4 at 0.1657 0.5047 0.9798; neighbours 6 O at 2.00–2.20 Å
Si ×4 at 0.1460 0.1570 0.7530; neighbours 4 O at 1.56–1.68 Å
Si ×4 at 0.8356 0.1982 0.4154; neighbours 4 O at 1.58–1.67 Å
Si ×4 at 0.3129 0.6540 0.0853; neighbours 4 O at 1.58–1.69 Å
P ×4 at 0.8535 0.1524 0.7439; neighbours 4 O at 1.50–1.59 Å
P ×4 at 0.0070 0.7111 0.7534; neighbours 4 O at 1.49–1.59 Å
P ×4 at 0.6853 0.6382 0.4136; neighbours 4 O at 1.49–1.57 Å
P ×4 at 0.9768 0.6495 0.4171; neighbours 4 O at 1.48–1.57 Å
P ×4 at 0.0180 0.6464 0.0823; neighbours 4 O at 1.49–1.57 Å
P ×4 at 0.1675 0.2120 0.0778; neighbours 4 O at 1.49–1.56 Å
O ×4 at 0.8929 0.1174 0.6835; neighbours 1 P at 1.50 Å, 1 In at 2.13 Å, 1 Na at 2.46 Å
O ×4 at 0.9669 0.8067 0.7037; neighbours 1 P at 1.51 Å, 1 In at 2.10 Å, 1 Na at 2.46 Å
O ×4 at 0.5927 0.5917 0.6985; neighbours 1 Si at 1.56 Å, 1 In at 1.97 Å
O ×4 at 0.0948 0.8777 0.3173; neighbours 1 Si at 1.66 Å, 1 Ta at 1.94 Å, 1 Na at 2.38 Å
O ×4 at 0.0224 0.1778 0.3089; neighbours 1 P at 1.59 Å, 1 Ta at 1.95 Å
O ×4 at 0.4110 0.4193 0.2970; neighbours 1 P at 1.59 Å, 1 Ta at 1.98 Å, 1 Na at 2.79 Å
O ×4 at 0.7242 0.6119 0.3525; neighbours 1 P at 1.50 Å, 1 In at 2.09 Å
O ×4 at 0.8243 0.2989 0.3566; neighbours 1 Si at 1.58 Å, 1 In at 2.04 Å, 2 Na at 2.42–2.85 Å
O ×4 at 0.9181 0.6189 0.3647; neighbours 1 P at 1.48 Å, 1 In at 2.04 Å
O ×4 at 0.9272 0.3919 0.9769; neighbours 1 P at 1.57 Å, 1 Ta at 1.94 Å
O ×4 at 0.8497 0.6920 0.9762; neighbours 1 Si at 1.67 Å, 1 Ta at 1.95 Å, 1 Na at 2.60 Å
O ×4 at 0.7428 0.4394 0.9640; neighbours 1 P at 1.57 Å, 1 Ta at 1.97 Å, 1 Na at 2.88 Å
O ×4 at 0.0641 0.6026 0.0260; neighbours 1 P at 1.49 Å, 1 In at 2.06 Å
O ×4 at 0.1500 0.2819 0.0164; neighbours 1 P at 1.51 Å, 1 In at 2.15 Å, 1 Na at 2.42 Å
O ×4 at 0.2660 0.5532 0.0358; neighbours 1 Si at 1.58 Å, 1 In at 2.00 Å, 1 Na at 2.43 Å
O ×4 at 0.2567 0.3780 0.6494; neighbours 1 Si at 1.69 Å, 1 Ta at 1.90 Å, 1 Na at 2.67 Å
O ×4 at 0.1826 0.6659 0.6276; neighbours 1 P at 1.56 Å, 1 Ta at 2.04 Å, 1 Na at 2.78 Å
O ×4 at 0.0687 0.4164 0.6392; neighbours 1 P at 1.57 Å, 1 Ta at 1.94 Å
O ×4 at 0.9111 0.9077 0.5876; neighbours 1 Si at 1.59 Å, 1 In at 2.06 Å, 2 Na at 2.38–2.42 Å
O ×4 at 0.0956 0.8966 0.5919; neighbours 1 P at 1.49 Å, 1 In at 2.11 Å, 1 Na at 2.44 Å
O ×4 at 0.0031 0.1853 0.5850; neighbours 1 P at 1.51 Å, 1 In at 2.22 Å, 2 Na at 2.37–2.51 Å
O ×4 at 0.5964 0.5526 0.4173; neighbours 1 P at 1.56 Å, 1 Ta at 2.06 Å, 2 Na at 2.41–2.52 Å
O ×4 at 0.9226 0.0909 0.4091; neighbours 1 Si at 1.64 Å, 1 Ta at 1.92 Å, 1 Na at 2.67 Å
O ×4 at 0.9932 0.8229 0.4184; neighbours 1 P at 1.56 Å, 1 Ta at 2.07 Å, 2 Na at 2.40–2.50 Å
O ×4 at 0.7466 0.3957 0.2501; neighbours 1 Si at 1.61 Å, 1 In at 2.09 Å, 2 Na at 2.27–2.29 Å
O ×4 at 0.9440 0.4118 0.2688; neighbours 1 P at 1.49 Å, 1 In at 2.15 Å, 1 Na at 2.72 Å
O ×4 at 0.8400 0.6809 0.2498; neighbours 1 P at 1.50 Å, 1 In at 2.12 Å, 1 Na at 2.43 Å
O ×4 at 0.9259 0.5685 0.0831; neighbours 1 P at 1.57 Å, 1 Ta at 2.02 Å, 2 Na at 2.64–2.70 Å
O ×4 at 0.7567 0.6254 0.0761; neighbours 1 P at 1.56 Å, 1 Ta at 2.07 Å, 2 Na at 2.38–2.41 Å
O ×4 at 0.8103 0.3368 0.0739; neighbours 1 Si at 1.64 Å, 1 Ta at 1.94 Å, 1 Na at 2.55 Å
O ×4 at 0.0648 0.4287 0.9145; neighbours 1 P at 1.51 Å, 1 In at 2.20 Å, 2 Na at 2.47–2.53 Å
O ×4 at 0.2484 0.4021 0.9177; neighbours 1 Si at 1.60 Å, 1 In at 2.08 Å, 2 Na at 2.28–2.48 Å
O ×4 at 0.1723 0.6968 0.9239; neighbours 1 P at 1.49 Å, 1 In at 2.11 Å, 1 Na at 2.35 Å
O ×4 at 0.2647 0.5663 0.7480; neighbours 1 P at 1.56 Å, 1 Ta at 2.10 Å, 2 Na at 2.40–2.49 Å
O ×4 at 0.0969 0.6441 0.7376; neighbours 1 P at 1.54 Å, 1 Ta at 2.06 Å, 1 Na at 2.61 Å
O ×4 at 0.1493 0.3462 0.7487; neighbours 1 Si at 1.68 Å, 1 Ta at 1.90 Å, 2 Na at 2.63–2.73 Å
Volume 248.7 Å³ per formula unit, formation energy -1158 kcal/mol

---

HfAgAu2
Space group Fm-3m (No. 225), 16 atoms in the conventional cell
Cell: a = 6.552 Å
Hf ×4 at 0.5000 0.5000 0.0000; neighbours 8 Au at 2.84 Å, 6 Ag at 3.28 Å
Ag ×4 at 0.5000 0.0000 0.0000; neighbours 8 Au at 2.84 Å, 6 Hf at 3.28 Å
Au ×8 at 0.7500 0.7500 0.7500; neighbours 4 Hf at 2.84 Å, 4 Ag at 2.84 Å, 6 Au at 3.28 Å
Volume 70.3 Å³ per formula unit, formation energy -33 kcal/mol